Relaxed crystal structure (computed, ±0.05 eV/atom)

### DyErRh2
Space group Fm-3m (No. 225), 16 atoms in the conventional cell
Cell: a = 6.743 Å
Dy ×4 at 0.0000 0.5000 0.5000
Er ×4 at 0.0000 0.5000 0.0000
Rh ×8 at 0.7500 0.2500 0.2500
Volume 76.6 Å³ per formula unit, formation energy -0.890 eV/atom
Same arrangement of atoms: ErScRu2, LuMnRh2, GdLuIr2